# Crystal structure (computed, from a machine-learned potential, ±0.03 eV/atom)

TeBr2
Space group Cmm2 (No. 35), 12 atoms in the conventional cell
Cell: a = 11.122 Å, b = 11.169 Å, c = 4.171 Å
Te ×2; neighbours 2 Br at 2.54 Å
Te ×2; neighbours 2 Br at 2.53 Å
Br ×4; neighbours 1 Te at 2.53 Å
Br ×4; neighbours 1 Te at 2.54 Å
Volume 129.5 Å³ per formula unit, formation energy -0.116 eV/atom